# Relaxed crystal structure (computed, machine-learned potential, ±0.05 eV/atom)

BaZn2P2
Space group I4/mmm (No. 139), 10 atoms in the conventional cell
Cell: a = 4.001 Å, c = 13.130 Å
Ba ×2 at 0.0000 0.0000 0.0000
Zn ×4 at 0.0000 0.5000 0.2500
P ×4 at 0.5000 0.5000 0.1386
Volume 105.1 Å³ per formula unit, formation energy -0.818 eV/atom

---

### BaZrP2
Space group P6_3/mmc (No. 194), 8 atoms in the conventional cell
Cell: a = 3.896 Å, c = 15.274 Å
Ba ×2; neighbours 6 P at 3.21 Å, 2 Zr at 3.82 Å, 6 Ba at 3.90 Å
Zr ×2; neighbours 6 P at 2.72 Å, 2 Ba at 3.82 Å, 6 Zr at 3.90 Å
P ×4; neighbours 3 Zr at 2.72 Å, 3 Ba at 3.21 Å
Volume 100.4 Å³ per formula unit, formation energy -1.042 eV/atom